# Relaxed crystal structures (computed, from a machine-learned potential, ±1.2 kcal/mol per atom)

KMg2H31As2O23
Space group P1 (No. 1), 118 atoms in the conventional cell
Cell: a = 8.319 Å, b = 8.958 Å, c = 15.349 Å, α = 85.83 °, β = 88.61 °, γ = 88.12 °
K: neighbours 7 to 9 O at 2.63–3.45 Å, 0 to 2 H at 2.76–2.82 Å
Mg: neighbours 5 to 7 O at 1.99–2.54 Å
As: neighbours 0 to 1 H at 1.50–1.71 Å, 2 to 4 O at 1.65–1.89 Å
H: neighbours 0 to 1 As at 1.50–1.71 Å, 0 to 1 O at 0.96–1.02 Å, 0 to 1 H at 0.74 Å, 0 to 1 K at 2.76–2.82 Å
O: neighbours 0 to 2 H at 0.96–1.02 Å, 0 to 2 Mg at 1.99–2.54 Å, 0 to 1 O at 1.46–1.49 Å, 0 to 1 As at 1.65–1.89 Å, 0 to 1 K at 2.63–3.45 Å
Volume 569.9 Å³ per formula unit, formation energy -1362 kcal/mol

---

KH2AsO4
Space group Fdd2 (No. 43), 64 atoms in the conventional cell
Cell: a = 10.718 Å, b = 10.837 Å, c = 7.075 Å
K ×8 at 0.0000 0.0000 0.5025
As ×8 at 0.2500 0.7500 0.7312
H ×16 at 0.0625 0.7757 0.8739
O ×16 at 0.1299 0.7101 0.8821
O ×16 at 0.9596 0.8764 0.8592
Volume 102.7 Å³ per formula unit, formation energy -290 kcal/mol

---

K4H5AsS3O16
Space group P-1 (No. 2), 58 atoms in the conventional cell
Cell: a = 8.868 Å, b = 10.040 Å, c = 10.585 Å, α = 72.32 °, β = 66.06 °, γ = 65.34 °
K ×2 at 0.7321 0.0190 0.9900
K ×2 at 0.7676 0.9276 0.4050
K ×2 at 0.7840 0.4545 0.4934
K ×2 at 0.7575 0.5753 0.1016
As ×2 at 0.4746 0.3181 0.2188
H ×2 at 0.6671 0.7596 0.8719
H ×2 at 0.8124 0.0919 0.6469
H ×2 at 0.7417 0.2373 0.2452
H ×2 at 0.3221 0.6206 0.1433
H ×2 at 0.2194 0.2765 0.3646
S ×2 at 0.0327 0.1972 0.2709
S ×2 at 0.4667 0.8247 0.3156
S ×2 at 0.9560 0.3180 0.8119
O ×2 at 0.6673 0.1899 0.2359
O ×2 at 0.5528 0.7415 0.9016
O ×2 at 0.1411 0.6958 0.7333
O ×2 at 0.0613 0.5620 0.1284
O ×2 at 0.7247 0.1826 0.6139
O ×2 at 0.4274 0.3245 0.6406
O ×2 at 0.5200 0.5134 0.8203
O ×2 at 0.9279 0.7799 0.6163
O ×2 at 0.9215 0.8241 0.1493
O ×2 at 0.4714 0.9384 0.3703
O ×2 at 0.2240 0.7103 0.1199
O ×2 at 0.8326 0.7793 0.8648
O ×2 at 0.9886 0.3571 0.6612
O ×2 at 0.6861 0.7005 0.6258
O ×2 at 0.9673 0.9554 0.7038
O ×2 at 0.5002 0.1395 0.8351
Volume 386.2 Å³ per formula unit, formation energy -1147 kcal/mol

---

Li3H39As7N13
Space group Pna2_1 (No. 33), 248 atoms in the conventional cell
Cell: a = 22.110 Å, b = 9.553 Å, c = 12.533 Å
Li: neighbours 4 N at 2.04–2.09 Å
As: neighbours 2 to 3 As at 2.34–2.51 Å
H: neighbours 1 N at 1.01 Å
N: neighbours 3 H at 1.01 Å, 0 to 1 Li at 2.04–2.09 Å
Volume 661.8 Å³ per formula unit, formation energy -489 kcal/mol

# Relaxed crystal structure (±0.05 eV/atom)

LiH3As2O7
Space group C2/m (No. 12), 52 atoms in the conventional cell
Cell: a = 11.440 Å, b = 9.099 Å, c = 5.592 Å, β = 115.64 °
Li ×4 at 0.0000 0.1510 0.0000; neighbours 4 O at 1.97 Å
As ×4 at 0.2293 0.5000 0.9543; neighbours 4 O at 1.63–1.72 Å
As ×4 at 0.0000 0.3471 0.5000; neighbours 6 O at 1.77–1.86 Å, 1 As at 2.78 Å
H ×8 at 0.1308 0.1519 0.5046; neighbours 1 O at 0.97 Å
H ×4 at 0.1885 0.5000 0.3238; neighbours 1 O at 1.01 Å
O ×4 at 0.3658 0.5000 0.9298; neighbours 1 As at 1.63 Å, 2 Li at 1.97 Å
O ×8 at 0.1368 0.3459 0.8372; neighbours 2 As at 1.71–1.86 Å
O ×4 at 0.2675 0.5000 0.2875; neighbours 1 H at 1.01 Å, 1 As at 1.72 Å
O ×8 at 0.0736 0.2194 0.3699; neighbours 1 H at 0.97 Å, 1 As at 1.77 Å, 1 Li at 1.97 Å
O ×4 at 0.0760 0.5000 0.4099; neighbours 2 As at 1.82 Å
Volume 131.2 Å³ per formula unit, formation energy -1.484 eV/atom